## Mixtures of solids and their lowest-energy products at 0 K (computed)

CuTe + SrTe: no products of lower energy found

SbF5 + Xe: no products of lower energy found

Tm2Se3 + PuSe2: no products of lower energy found

MoCl6 + YbCl3: no products of lower energy found

MnS + ReS2: no products of lower energy found

5 IrO2 + 4 Ta ⟶ 5 Ir + 2 Ta2O5
Formation energies (kcal/mol): IrO2 -59.7; Ta 0.0; Ir 0.0; Ta2O5 -495.3.
ΔE = 5×(0.0) + 2×(-495.3) − 5×(-59.7) − 4×(0.0) ≈ -692 ± 9 kcal/mol


AsF3 + ThF4: no products of lower energy found
TbF3 + Tm: no products of lower energy found
RbI + Hg2I2: no products of lower energy found
WTe2 + 4 Tl = W + 2 Tl2Te   -1.05 ± 0.3 eV


ScBr3 + YBr3: no products of lower energy found
15 CrTe3 + 7 Tm2Te3 ⟶ 3 Cr5Te8 + 14 TmTe3   −0.99 ± 1.2 eV


Nb2O5 + Au2O3: no products of lower energy found
2 RbBr + CoBr2 ⟶ Rb2CoBr4   -19 ± 5 kJ/mol
MoS2 + 4 Na ⟶ Mo + 2 Na2S   -465 ± 20 kJ/mol
RuCl3 + PdCl2: no products of lower energy found
15 PtTe + 10 Er ⟶ 4 ErPt3 + 3 Er2Te3 + 3 PtTe2   -3433 ± 150 kJ/mol
ErN + Hf3N4: no products of lower energy found
HoF3 + Hg2F2: no products of lower energy found
PrN + Mn: no products of lower energy found
Cs2Te + Gd2Te3: no products of lower energy found
RhBr3 + 3 Li ⟶ Rh + 3 LiBr   -833 ± 13 kJ/mol